Crystal structures (calculated, ±1.5 kcal/mol per atom)

### MoH4O5
Space group P1 (No. 1), 20 atoms in the conventional cell
Cell: a = 3.993 Å, b = 6.811 Å, c = 7.807 Å, α = 92.45 °, β = 90.47 °, γ = 104.57 °
Mo ×1; neighbours 6 O at 1.72–2.30 Å
Mo ×1; neighbours 6 O at 1.72–2.29 Å
H ×1; neighbours 1 O at 0.98 Å
H ×1; neighbours 1 O at 0.97 Å
H ×1; neighbours 1 O at 0.97 Å
H ×1; neighbours 1 O at 0.99 Å
H ×1; neighbours 1 O at 0.99 Å
H ×1; neighbours 1 O at 0.99 Å
H ×1; neighbours 1 O at 0.99 Å
H ×1; neighbours 1 O at 0.99 Å
O ×1; neighbours 2 Mo at 1.72–2.25 Å
O ×1; neighbours 2 Mo at 1.73–2.20 Å
O ×1; neighbours 2 H at 0.97 Å
O ×1; neighbours 2 H at 0.97 Å
O ×1; neighbours 2 Mo at 1.72–2.30 Å
O ×1; neighbours 2 Mo at 1.72–2.29 Å
O ×1; neighbours 1 H at 0.99 Å, 1 Mo at 1.95 Å
O ×1; neighbours 1 H at 0.99 Å, 1 Mo at 1.87 Å
O ×1; neighbours 1 H at 0.99 Å, 1 Mo at 1.86 Å
O ×1; neighbours 1 H at 0.99 Å, 1 Mo at 1.90 Å
Volume 102.6 Å³ per formula unit, formation energy -322 kcal/mol

---

### MoHO3
Space group C2 (No. 5), 20 atoms in the conventional cell
Cell: a = 13.869 Å, b = 4.006 Å, c = 3.938 Å, β = 90.41 °
Mo ×4; neighbours 6 O at 1.70–2.31 Å, 1 Mo at 2.66 Å
H ×4; neighbours 1 O at 0.99 Å
O ×4; neighbours 3 Mo at 1.95–2.07 Å
O ×4; neighbours 2 Mo at 1.70–2.31 Å
O ×4; neighbours 1 H at 0.99 Å, 1 Mo at 1.92 Å
Volume 54.7 Å³ per formula unit, formation energy -185 kcal/mol

---

### MoH3PO7
Space group P2_1/m (No. 11), 24 atoms in the conventional cell
Cell: a = 6.700 Å, b = 6.333 Å, c = 7.012 Å, β = 110.15 °
Mo ×2; neighbours 6 O at 1.68–2.23 Å
P ×2; neighbours 4 O at 1.49–1.57 Å
H ×2; neighbours 1 O at 0.98 Å
H ×2; neighbours 1 O at 0.97 Å
H ×2; neighbours 1 O at 0.97 Å
O ×4; neighbours 1 P at 1.53 Å, 1 Mo at 1.99 Å
O ×2; neighbours 1 P at 1.49 Å, 1 Mo at 2.11 Å
O ×2; neighbours 1 H at 0.98 Å, 1 P at 1.57 Å
O ×2; neighbours 1 Mo at 1.70 Å
O ×2; neighbours 2 H at 0.97 Å, 1 Mo at 2.23 Å
O ×2; neighbours 1 Mo at 1.68 Å
Volume 139.6 Å³ per formula unit, formation energy -499 kcal/mol

---

### Rb4Mo5H4Se2O23
Space group C2 (No. 5), 152 atoms in the conventional cell
Cell: a = 19.545 Å, b = 10.213 Å, c = 11.946 Å, β = 108.49 °
Rb ×4; neighbours 10 O at 2.84–3.73 Å
Rb ×4; neighbours 10 O at 2.81–3.38 Å
Rb ×4; neighbours 9 O at 2.84–3.63 Å
Rb ×4; neighbours 9 O at 2.84–3.75 Å
Mo ×2; neighbours 6 O at 1.72–2.35 Å
Mo ×4; neighbours 6 O at 1.71–2.29 Å
Mo ×4; neighbours 6 O at 1.71–2.28 Å
Mo ×4; neighbours 6 O at 1.70–2.31 Å
Mo ×4; neighbours 6 O at 1.71–2.33 Å
Mo ×2; neighbours 6 O at 1.72–2.30 Å
H ×4; neighbours 1 O at 0.97 Å
H ×4; neighbours 1 O at 0.97 Å
H ×4; neighbours 1 O at 0.97 Å
H ×4; neighbours 1 O at 0.97 Å
Se ×4; neighbours 3 O at 1.66–1.72 Å
Se ×4; neighbours 3 O at 1.67–1.71 Å
O ×4; neighbours 2 H at 0.97 Å, 2 Rb at 2.87–3.13 Å
O ×4; neighbours 1 Se at 1.66 Å, 1 Mo at 2.28 Å, 2 Rb at 2.85–2.91 Å
O ×4; neighbours 2 H at 0.97 Å, 2 Rb at 2.84 Å
O ×4; neighbours 1 Se at 1.71 Å, 2 Mo at 2.29–2.35 Å
O ×4; neighbours 1 Se at 1.72 Å, 2 Mo at 2.20–2.27 Å, 1 Rb at 3.75 Å
O ×4; neighbours 1 Se at 1.67 Å, 1 Mo at 2.30 Å, 1 Rb at 2.81 Å
O ×4; neighbours 1 Se at 1.71 Å, 2 Mo at 2.30 Å
O ×4; neighbours 1 Se at 1.71 Å, 2 Mo at 2.22–2.33 Å, 1 Rb at 3.63 Å
O ×4; neighbours 2 Mo at 1.92 Å, 2 Rb at 2.90–3.52 Å
O ×4; neighbours 2 Mo at 1.91–1.93 Å
O ×4; neighbours 1 Mo at 1.71 Å, 3 Rb at 2.88–3.12 Å
O ×4; neighbours 1 Mo at 1.71 Å, 3 Rb at 2.86–3.46 Å
O ×4; neighbours 2 Mo at 1.92–1.96 Å, 1 Rb at 3.04 Å
O ×4; neighbours 1 Mo at 1.71 Å, 2 Rb at 3.01–3.46 Å
O ×4; neighbours 1 Mo at 1.73 Å, 2 Rb at 2.85–3.00 Å
O ×4; neighbours 2 Mo at 1.91–1.95 Å, 1 Rb at 2.84 Å
O ×2; neighbours 2 Mo at 1.91 Å, 2 Rb at 3.23 Å
O ×4; neighbours 1 Mo at 1.73 Å, 3 Rb at 2.90 Å
O ×4; neighbours 1 Mo at 1.72 Å, 2 Rb at 2.91–3.38 Å
O ×4; neighbours 1 Mo at 1.72 Å, 2 Rb at 2.89–3.07 Å
O ×4; neighbours 1 Mo at 1.72 Å, 2 Rb at 2.88–3.73 Å
O ×4; neighbours 1 Mo at 1.70 Å, 2 Rb at 2.89–3.70 Å
O ×4; neighbours 1 Mo at 1.71 Å, 2 Rb at 3.01–3.16 Å
O ×2; neighbours 2 Mo at 1.92 Å, 2 Rb at 3.06 Å
Volume 565.4 Å³ per formula unit, formation energy -1576 kcal/mol

---

### Rb4Mo5H4Se2O23
Space group P2_1/c (No. 14), 152 atoms in the conventional cell
Cell: a = 10.014 Å, b = 23.301 Å, c = 11.163 Å, β = 120.32 °
Rb ×4; neighbours 10 O at 2.77–3.48 Å
Rb ×4; neighbours 9 O at 2.78–3.27 Å
Rb ×4; neighbours 10 O at 2.80–3.63 Å
Rb ×4; neighbours 7 O at 2.87–3.21 Å
Mo ×4; neighbours 6 O at 1.71–2.30 Å
Mo ×4; neighbours 6 O at 1.71–2.30 Å
Mo ×4; neighbours 6 O at 1.71–2.31 Å
Mo ×4; neighbours 6 O at 1.71–2.36 Å
Mo ×4; neighbours 6 O at 1.71–2.32 Å
H ×4; neighbours 1 O at 0.96 Å
H ×4; neighbours 1 O at 0.97 Å
H ×4; neighbours 1 O at 0.98 Å
H ×4; neighbours 1 O at 0.97 Å
Se ×4; neighbours 3 O at 1.67–1.71 Å
Se ×4; neighbours 3 O at 1.66–1.73 Å
O ×4; neighbours 1 Se at 1.67 Å, 1 Mo at 2.30 Å, 1 Rb at 3.12 Å
O ×4; neighbours 1 Se at 1.71 Å, 2 Mo at 2.31–2.36 Å, 1 Rb at 3.27 Å
O ×4; neighbours 2 H at 0.96 Å, 2 Rb at 2.77–2.87 Å
O ×4; neighbours 1 Se at 1.71 Å, 2 Mo at 2.21–2.26 Å
O ×4; neighbours 1 Se at 1.66 Å, 1 Mo at 2.30 Å, 1 Rb at 2.96 Å
O ×4; neighbours 1 Se at 1.71 Å, 2 Mo at 2.30 Å
O ×4; neighbours 1 Se at 1.73 Å, 2 Mo at 2.18–2.32 Å, 1 Rb at 3.63 Å
O ×4; neighbours 1 Mo at 1.71 Å, 1 Rb at 2.84 Å
O ×4; neighbours 2 Mo at 1.90–1.95 Å
O ×4; neighbours 2 Mo at 1.92 Å, 2 Rb at 3.00–3.21 Å
O ×4; neighbours 2 Mo at 1.92 Å, 2 Rb at 2.95–3.55 Å
O ×4; neighbours 1 Mo at 1.73 Å, 3 Rb at 2.84–2.90 Å
O ×4; neighbours 2 Mo at 1.93–1.95 Å, 2 Rb at 2.84–3.26 Å
O ×4; neighbours 1 Mo at 1.71 Å, 3 Rb at 2.93–3.17 Å
O ×4; neighbours 1 Mo at 1.72 Å, 3 Rb at 2.92–3.05 Å
O ×4; neighbours 1 Mo at 1.71 Å, 3 Rb at 2.84–3.48 Å
O ×4; neighbours 2 Mo at 1.91 Å
O ×4; neighbours 1 Mo at 1.71 Å, 2 Rb at 2.94 Å
O ×4; neighbours 1 Mo at 1.71 Å, 2 Rb at 2.80–3.03 Å
O ×4; neighbours 1 Mo at 1.73 Å, 2 Rb at 3.05 Å
O ×4; neighbours 1 Mo at 1.71 Å, 2 Rb at 2.78–2.90 Å
O ×4; neighbours 1 Mo at 1.71 Å, 1 Rb at 2.99 Å
O ×4; neighbours 2 H at 0.97 Å, 2 Rb at 2.90 Å
Volume 562.1 Å³ per formula unit, formation energy -1577 kcal/mol

---

### UMo2H2O9
Space group C2/c (No. 15), 56 atoms in the conventional cell
Cell: a = 13.464 Å, b = 6.774 Å, c = 11.287 Å, β = 126.23 °
U ×4; neighbours 7 O at 1.76–2.46 Å
Mo ×8; neighbours 5 O at 1.68–2.16 Å
H ×8
O ×8; neighbours 1 U at 1.76 Å
O ×8; neighbours 2 Mo at 1.88–2.16 Å, 1 U at 2.36 Å
O ×8; neighbours 1 Mo at 1.68 Å
O ×8; neighbours 1 Mo at 1.74 Å, 1 U at 2.40 Å
O ×4; neighbours 2 Mo at 1.97 Å, 1 U at 2.46 Å
Volume 207.6 Å³ per formula unit, formation energy -541 kcal/mol

---

### Mo9HS18
Space group Pmm2 (No. 25), 56 atoms in the conventional cell
Cell: a = 3.130 Å, b = 12.226 Å, c = 42.809 Å
Mo ×1; neighbours 6 S at 2.39 Å
Mo ×1; neighbours 6 S at 2.40 Å
Mo ×1; neighbours 6 S at 2.39 Å
Mo ×1; neighbours 6 S at 2.39 Å
Mo ×1; neighbours 6 S at 2.39 Å
Mo ×1; neighbours 6 S at 2.39 Å
Mo ×1; neighbours 6 S at 2.39 Å
Mo ×1; neighbours 6 S at 2.39–2.43 Å
Mo ×1; neighbours 6 S at 2.40 Å
Mo ×1; neighbours 6 S at 2.39 Å
Mo ×1; neighbours 6 S at 2.39–2.43 Å
Mo ×1; neighbours 6 S at 2.39 Å
Mo ×1; neighbours 4 S at 2.36 Å
Mo ×1; neighbours 6 S at 2.39 Å
Mo ×1; neighbours 6 S at 2.39 Å
Mo ×1; neighbours 6 S at 2.38–2.40 Å
Mo ×1; neighbours 4 S at 2.36 Å
Mo ×1; neighbours 6 S at 2.36–2.47 Å
H ×2; neighbours 1 S at 1.35 Å
S ×2; neighbours 2 Mo at 2.38 Å
S ×2; neighbours 3 Mo at 2.39 Å
S ×2; neighbours 3 Mo at 2.39 Å
S ×2; neighbours 3 Mo at 2.39 Å
S ×2; neighbours 3 Mo at 2.39 Å
S ×2; neighbours 3 Mo at 2.40 Å
S ×2; neighbours 1 H at 1.35 Å, 2 Mo at 2.47 Å
S ×2; neighbours 3 Mo at 2.39 Å
S ×2; neighbours 3 Mo at 2.36–2.41 Å
S ×2; neighbours 3 Mo at 2.39 Å
S ×2; neighbours 3 Mo at 2.39 Å
S ×2; neighbours 3 Mo at 2.36–2.43 Å
S ×2; neighbours 3 Mo at 2.39 Å
S ×2; neighbours 3 Mo at 2.39 Å
S ×2; neighbours 3 Mo at 2.39 Å
S ×2; neighbours 3 Mo at 2.36–2.43 Å
S ×2; neighbours 3 Mo at 2.39 Å
S ×2; neighbours 3 Mo at 2.39 Å
Volume 819.0 Å³ per formula unit, formation energy -482 kcal/mol

---

### Mo4HS8
Space group Pmm2 (No. 25), 26 atoms in the conventional cell
Cell: a = 3.108 Å, b = 12.168 Å, c = 25.580 Å
Mo ×1; neighbours 6 S at 2.37–2.41 Å
Mo ×1; neighbours 6 S at 2.40 Å
Mo ×1; neighbours 4 S at 2.35 Å
Mo ×1; neighbours 6 S at 2.36–2.46 Å
Mo ×1; neighbours 6 S at 2.39–2.44 Å
Mo ×1; neighbours 6 S at 2.39–2.44 Å
Mo ×1; neighbours 4 S at 2.36 Å
Mo ×1; neighbours 6 S at 2.39 Å
H ×2; neighbours 1 S at 1.35 Å
S ×2; neighbours 3 Mo at 2.36–2.44 Å
S ×2; neighbours 2 Mo at 2.37 Å
S ×2; neighbours 3 Mo at 2.35–2.44 Å
S ×2; neighbours 3 Mo at 2.39–2.40 Å
S ×2; neighbours 3 Mo at 2.36–2.41 Å
S ×2; neighbours 3 Mo at 2.39–2.41 Å
S ×2; neighbours 1 H at 1.35 Å, 2 Mo at 2.46 Å
S ×2; neighbours 3 Mo at 2.39 Å
Volume 483.7 Å³ per formula unit, formation energy -150 kcal/mol

---

Crystal structure (±0.05 eV per atom)

Mo4H2N2O13
Space group P-1 (No. 2), 42 atoms in the conventional cell
Cell: a = 7.276 Å, b = 9.879 Å, c = 9.963 Å, α = 62.45 °, β = 71.90 °, γ = 71.93 °
Mo ×2 at 0.2141 0.6153 0.2818; neighbours 6 O at 1.66–2.63 Å
Mo ×2 at 0.1461 0.0111 0.0983; neighbours 6 O at 1.74–2.20 Å
Mo ×2 at 0.7523 0.8175 0.2796; neighbours 6 O at 1.68–2.65 Å
Mo ×2 at 0.6939 0.1990 0.1089; neighbours 6 O at 1.66–2.41 Å
H ×2 at 0.9329 0.6124 0.6105; neighbours 1 O at 0.98 Å
H ×2 at 0.2001 0.2113 0.1637; neighbours 1 O at 0.97 Å
N ×2 at 0.7682 0.4817 0.1309; neighbours 1 O at 1.16 Å
N ×2 at 0.1591 0.8100 0.5540
O ×2 at 0.6464 0.4872 0.5855; neighbours 1 Mo at 1.66 Å
O ×2 at 0.9000 0.0580 0.2198; neighbours 3 Mo at 1.88–2.65 Å
O ×2 at 0.6708 0.6846 0.2650; neighbours 1 Mo at 1.68 Å
O ×2 at 0.5838 0.8685 0.4175; neighbours 1 Mo at 1.69 Å
O ×2 at 0.6662 0.0083 0.0949; neighbours 3 Mo at 2.03 Å
O ×2 at 0.8246 0.3910 0.0764; neighbours 1 N at 1.16 Å, 1 Mo at 2.23 Å
O ×2 at 0.2621 0.8407 0.2297; neighbours 2 Mo at 1.74–2.16 Å
O ×2 at 0.2492 0.1718 0.0840; neighbours 1 H at 0.97 Å, 1 Mo at 1.89 Å
O ×2 at 0.9700 0.6968 0.3861; neighbours 2 Mo at 1.90–1.94 Å
O ×2 at 0.9812 0.1520 0.9228; neighbours 5 Mo at 2.11–2.63 Å
O ×2 at 0.4935 0.2280 0.2365; neighbours 1 Mo at 1.66 Å
O ×2 at 0.8916 0.5378 0.7154; neighbours 1 H at 0.98 Å, 1 Mo at 1.88 Å
O ×2 at 0.3736 0.6502 0.0913; neighbours 2 Mo at 1.83–1.96 Å
Volume 295.8 Å³ per formula unit, formation energy −23.62 eV per formula unit